Co3SbO8 polymorphs (calculated, from a machine-learned potential, ±8 kJ/mol)

1) R-3m, 127.4 Å³ per formula unit, energy above the lowest 55.1 kJ/mol; a = 5.784 Å, c = 13.194 Å
   Co (0.500, 0.500, 0.000): 6 O at 1.89 Å
   Sb (0.000, 0.000, 0.000): 6 O at 1.98 Å
   O (0.013, 0.507, 0.260): 2 Co at 1.90 Å, 1 Sb at 1.98 Å
   O (0.333, 0.667, 0.932): 3 Co at 1.89 Å
2) P6_3mc, 121.9 Å³ per formula unit, energy above the lowest 0.0 kJ/mol; a = 5.611 Å, c = 8.941 Å
   Co (0.338, 0.169, 0.714): 6 O at 1.85–1.89 Å
   Sb (0.667, 0.333, 0.993): 6 O at 1.94–2.04 Å
   O (0.318, 0.159, 0.100): 2 Co at 1.89 Å, 1 Sb at 1.94 Å
   O (0.515, 0.031, 0.835): 2 Co at 1.88 Å, 1 Sb at 2.04 Å
   O (0.667, 0.333, 0.608): 3 Co at 1.86 Å
   O (0.000, 0.000, 0.810): 3 Co at 1.85 Å

* * *

MgCo5SbO8 polymorphs (±10 kJ/mol)

a) Cm, 163.3 Å³ per formula unit, relative energy 5.3 kJ/mol; a = 10.486 Å, b = 5.987 Å, c = 6.368 Å, β = 125.2 °
   Mg: 4 O at 1.91–2.12 Å
   Co: 4 to 6 O at 1.92–2.26 Å, 0 to 1 Co at 2.22 Å
   Sb: 6 O at 1.96–2.01 Å
   O: 0 to 1 Sb at 1.96–2.01 Å, 2 to 5 Co at 1.92–2.26 Å, 0 to 1 Mg at 1.91–2.12 Å

b) P-1, 169.6 Å³ per formula unit, relative energy 0.0 kJ/mol; a = 6.028 Å, b = 6.110 Å, c = 6.140 Å, α = 66.1 °, β = 62.1 °, γ = 60.7 °
   Mg: 6 O at 2.10–2.20 Å
   Co: 3 to 6 O at 1.88–2.44 Å, 0 to 1 Co at 2.37 Å
   Sb: 6 O at 1.97–2.00 Å
   O: 0 to 1 Sb at 1.97–2.00 Å, 2 to 4 Co at 1.88–2.44 Å, 0 to 1 Mg at 2.10–2.20 Å

* * *

MgCo5SbO12 polymorphs (±3 kcal/mol)

A) P1, 196.4 Å³ per formula unit, energy above the lowest 15.1 kcal/mol
   Mg: 6 O at 2.07–2.12 Å
   Co: 6 O at 1.86–2.20 Å
   Sb: 6 O at 1.96–1.98 Å
   O: 2 to 3 Co at 1.86–2.20 Å, 0 to 1 Sb at 1.96–1.98 Å, 0 to 1 Mg at 2.07–2.12 Å
B) P31m, 191.0 Å³ per formula unit, energy above the lowest 0.0 kcal/mol
   Mg: 6 O at 2.11–2.13 Å
   Co: 6 O at 1.84–1.97 Å
   Sb: 6 O at 1.94–2.06 Å
   O: 2 to 3 Co at 1.84–1.97 Å, 0 to 1 Sb at 1.94–2.06 Å, 0 to 1 Mg at 2.11–2.13 Å

* * *

Relaxed crystal structures (±6 kJ/mol per atom)

Co2SbO6
Space group Cmce (No. 64), 36 atoms in the conventional cell
Cell: a = 8.760 Å, b = 5.034 Å, c = 8.949 Å
Co ×8 at 0.6668 0.0000 0.0000; neighbours 6 O at 1.90 Å
Sb ×4 at 0.0000 0.0000 0.0000; neighbours 6 O at 1.99 Å
O ×8 at 0.0000 0.1520 0.3929; neighbours 2 Co at 1.91 Å, 1 Sb at 2.00 Å
O ×16 at 0.6734 0.6736 0.1060; neighbours 2 Co at 1.90 Å, 1 Sb at 1.99 Å
Volume 98.7 Å³ per formula unit, formation energy -1029 kJ/mol

Y2Sb2O7
Space group Ima2 (No. 46), 44 atoms in the conventional cell
Cell: a = 7.458 Å, b = 10.504 Å, c = 7.396 Å
Y ×4 at 0.5000 0.5000 0.7282; neighbours 8 O at 2.28–2.91 Å
Y ×4 at 0.7500 0.7372 0.0298; neighbours 7 O at 2.19–2.43 Å
Sb ×4 at 0.0000 0.5000 0.2554; neighbours 6 O at 1.97–2.00 Å
Sb ×4 at 0.7500 0.2395 0.9921; neighbours 5 O at 2.00–2.42 Å
O ×4 at 0.7500 0.8668 0.2733; neighbours 4 Y at 2.19–2.35 Å
O ×8 at 0.4751 0.3803 0.4592; neighbours 2 Sb at 1.97–2.42 Å, 2 Y at 2.31–2.36 Å
O ×4 at 0.7500 0.1246 0.2080; neighbours 1 Sb at 2.00 Å, 2 Y at 2.28 Å
O ×4 at 0.7500 0.5490 0.2070; neighbours 2 Sb at 1.97 Å, 1 Y at 2.37 Å
O ×8 at 0.5402 0.3652 0.0690; neighbours 2 Sb at 2.00–2.12 Å, 2 Y at 2.43–2.91 Å
Volume 144.9 Å³ per formula unit, formation energy -2839 kJ/mol

Li2Mg2S3O12
Space group Pbcn (No. 60), 76 atoms in the conventional cell
Cell: a = 12.080 Å, b = 8.512 Å, c = 8.661 Å
Li ×8 at 0.1807 0.2858 0.7769; neighbours 4 O at 1.91–1.95 Å
Mg ×8 at 0.8894 0.2459 0.0417; neighbours 6 O at 1.99–2.13 Å
S ×4 at 0.0000 0.9526 0.2500; neighbours 4 O at 1.45–1.48 Å
S ×8 at 0.1485 0.6048 0.6046; neighbours 4 O at 1.45–1.48 Å
O ×8 at 0.1818 0.3328 0.2567; neighbours 1 S at 1.48 Å, 1 Li at 1.95 Å, 1 Mg at 2.08 Å
O ×8 at 0.2773 0.1696 0.4851; neighbours 1 S at 1.48 Å, 1 Li at 1.91 Å, 1 Mg at 2.13 Å
O ×8 at 0.4646 0.1480 0.5692; neighbours 1 S at 1.45 Å, 1 Mg at 2.00 Å
O ×8 at 0.0787 0.1511 0.6683; neighbours 1 S at 1.48 Å, 1 Li at 1.93 Å, 1 Mg at 2.03 Å
O ×8 at 0.0626 0.9536 0.8590; neighbours 1 S at 1.45 Å, 1 Mg at 1.99 Å
O ×8 at 0.1602 0.4327 0.6075; neighbours 1 S at 1.47 Å, 1 Li at 1.94 Å, 1 Mg at 2.13 Å
Volume 222.6 Å³ per formula unit, formation energy -4078 kJ/mol

Ga
Space group I4/mmm (No. 139), 2 atoms in the conventional cell
Cell: a = 2.951 Å, c = 4.135 Å
Ga ×2 at 0.0000 0.0000 0.0000; neighbours 12 Ga at 2.94 Å
Volume 18.0 Å³ per formula unit, formation energy 3 kJ/mol
Same arrangement of atoms: Na, In, K, Sc

ThIr2Si2
Space group I4/mmm (No. 139), 10 atoms in the conventional cell
Cell: a = 4.210 Å, c = 9.865 Å
Th ×2 at 0.5000 0.5000 0.5000; neighbours 8 Si at 3.24 Å, 10 Ir at 3.25–3.63 Å, 4 Th at 4.21 Å
Si ×4 at 0.0000 0.5000 0.7500; neighbours 4 Ir at 2.40 Å, 4 Th at 3.24 Å
Ir ×4 at 0.0000 0.0000 0.6324; neighbours 4 Si at 2.40 Å, 1 Ir at 2.61 Å, 5 Th at 3.25–3.63 Å
Volume 87.4 Å³ per formula unit, formation energy -442 kJ/mol
Same arrangement of atoms: SrNi2Sb2

HfGeO4
Space group I4_1/a (No. 88), 24 atoms in the conventional cell, origin choice 2
Cell: a = 4.837 Å, c = 10.467 Å
Hf ×4 at 0.0000 0.7500 0.3750; neighbours 8 O at 2.13–2.24 Å
Ge ×4 at 0.5000 0.2500 0.3750; neighbours 4 O at 1.76 Å
O ×16 at 0.2678 0.4215 0.0427; neighbours 1 Ge at 1.76 Å, 2 Hf at 2.13–2.24 Å
Volume 61.2 Å³ per formula unit, formation energy -1722 kJ/mol
Same arrangement of atoms: LuPO4, CaZnF4, LaAsO4, YCrO4